Crystal structures (computed, ±3 kJ/mol per atom)

Pb2IOF
Space group Cmme (No. 67), 20 atoms in the conventional cell
Cell: a = 5.861 Å, b = 13.296 Å, c = 5.870 Å
Pb ×8 at 0.5000 0.5940 0.2201
I ×4 at 0.0000 0.7500 0.2445
O ×4 at 0.7500 0.0000 0.0000
F ×4 at 0.2500 0.5000 0.5000
Volume 114.4 Å³ per formula unit, formation energy -685 kJ/mol

RbIO2F2
Space group Pca2_1 (No. 29), 24 atoms in the conventional cell
Cell: a = 8.459 Å, b = 6.134 Å, c = 8.535 Å
Rb ×4 at 0.7111 0.9655 0.1855
I ×4 at 0.9964 0.5569 0.9652
O ×4 at 0.7976 0.6455 0.9425
O ×4 at 0.0369 0.6352 0.1613
F ×4 at 0.9269 0.2636 0.0369
F ×4 at 0.0693 0.8538 0.8921
Volume 110.7 Å³ per formula unit, formation energy -890 kJ/mol